## Average voltages against Na, lowest structures at 0 K (computed, from a machine-learned potential, ±0.15 V)

- V2P2O9: step V2P2O9 to NaV2P2O9, Na per unit of it 0 to 1, voltage against Na metal 3.30 V